## Crystal structure (calculated, ±0.03 eV/atom)

Li8B2O7
Space group P2_1/c (No. 14), 68 atoms in the conventional cell
Cell: a = 7.125 Å, b = 9.079 Å, c = 8.272 Å, β = 107.77 °
Li ×4 at 0.8797 0.5253 0.0669; neighbours 4 O at 1.86–2.03 Å
Li ×4 at 0.9284 0.5486 0.3593; neighbours 5 O at 1.89–2.39 Å
Li ×4 at 0.8835 0.2611 0.4625; neighbours 6 O at 2.02–2.27 Å
Li ×4 at 0.7367 0.0597 0.2842; neighbours 4 O at 1.88–2.05 Å
Li ×4 at 0.7199 0.7510 0.4286; neighbours 5 O at 1.92–2.23 Å
Li ×4 at 0.5816 0.5310 0.1378; neighbours 4 O at 1.83–1.98 Å
Li ×4 at 0.6541 0.4989 0.4705; neighbours 4 O at 1.86–2.10 Å
Li ×4 at 0.5028 0.7666 0.1227; neighbours 4 O at 1.85–1.93 Å
B ×4 at 0.9099 0.8011 0.2241; neighbours 4 O at 1.46–1.56 Å
B ×4 at 0.6868 0.2887 0.1519; neighbours 4 O at 1.46–1.53 Å
O ×4 at 0.8981 0.8879 0.0707; neighbours 1 B at 1.47 Å, 5 Li at 1.89–2.02 Å
O ×4 at 0.8902 0.2158 0.2147; neighbours 2 B at 1.53–1.56 Å, 4 Li at 1.98–2.20 Å
O ×4 at 0.8930 0.8927 0.3645; neighbours 1 B at 1.46 Å, 5 Li at 1.86–2.27 Å
O ×4 at 0.7635 0.6807 0.1842; neighbours 1 B at 1.48 Å, 6 Li at 1.84–2.23 Å
O ×4 at 0.6588 0.3791 0.2888; neighbours 1 B at 1.46 Å, 5 Li at 1.83–2.39 Å
O ×4 at 0.5464 0.1595 0.1050; neighbours 1 B at 1.51 Å, 5 Li at 1.91–2.10 Å
O ×4 at 0.6698 0.1167 0.4996; neighbours 1 B at 1.50 Å, 6 Li at 1.91–2.10 Å
Volume 127.4 Å³ per formula unit, formation energy -2.393 eV/atom